## Crystal structure (computed, ±3 kJ/mol per atom)

LiBaB9O15
Space group R-3c (No. 167), 156 atoms in the conventional cell
Cell: a = 10.951 Å, c = 16.973 Å
Ba ×6 at 0.6667 0.3333 0.3333; neighbours 12 O at 2.90–3.03 Å
Li ×6 at 0.3333 0.6667 0.4167; neighbours 3 O at 1.88 Å
B ×18 at 0.2358 0.3333 0.0833; neighbours 4 O at 1.46 Å
B ×36 at 0.1299 0.3988 0.9783; neighbours 3 O at 1.35–1.40 Å
O ×36 at 0.9847 0.7311 0.0269; neighbours 2 B at 1.35–1.46 Å, 1 Ba at 2.90 Å
O ×36 at 0.1114 0.2262 0.1262; neighbours 2 B at 1.35–1.47 Å, 1 Ba at 3.03 Å
O ×18 at 0.3333 0.4949 0.4167; neighbours 2 B at 1.40 Å, 1 Li at 1.88 Å
Volume 293.8 Å³ per formula unit, formation energy −7111 kJ/mol